Relaxed crystal structure (calculated, machine-learned potential, ±0.05 eV per atom)

Rb3HGe7O20
Space group P1 (No. 1), 31 atoms in the conventional cell
Cell: a = 7.664 Å, b = 7.664 Å, c = 7.702 Å, α = 90.06 °, β = 90.39 °, γ = 90.19 °
Rb ×1; neighbours 12 O at 2.96–3.59 Å
Rb ×1; neighbours 12 O at 2.99–3.63 Å
Rb ×1; neighbours 12 O at 2.97–3.21 Å
Ge ×1; neighbours 4 O at 1.73 Å
Ge ×1; neighbours 4 O at 1.73 Å
Ge ×1; neighbours 4 O at 1.73–1.75 Å
Ge ×1; neighbours 6 O at 1.82–1.98 Å
Ge ×1; neighbours 6 O at 1.80–2.12 Å
Ge ×1; neighbours 6 O at 1.81–2.09 Å
Ge ×1; neighbours 6 O at 1.80–2.10 Å
H ×1; neighbours 1 O at 0.97 Å
O ×1; neighbours 3 Rb at 2.97–3.63 Å
O ×1; neighbours 3 Rb at 3.04–3.50 Å
O ×1; neighbours 3 Rb at 2.96–3.36 Å
O ×1; neighbours 3 Rb at 2.99–3.59 Å
O ×1; neighbours 2 Ge at 1.73–1.82 Å, 2 Rb at 3.03–3.14 Å
O ×1; neighbours 2 Ge at 1.73–1.82 Å, 2 Rb at 3.13 Å
O ×1; neighbours 2 Ge at 1.73–1.82 Å, 2 Rb at 3.05–3.10 Å
O ×1; neighbours 2 Ge at 1.74–1.80 Å, 2 Rb at 3.12–3.19 Å
O ×1; neighbours 2 Ge at 1.73–1.81 Å, 2 Rb at 3.10 Å
O ×1; neighbours 2 Ge at 1.74–1.81 Å, 2 Rb at 3.12–3.16 Å
O ×1; neighbours 2 Ge at 1.74–1.81 Å, 2 Rb at 3.12–3.23 Å
O ×1; neighbours 2 Ge at 1.74–1.81 Å, 2 Rb at 3.21–3.23 Å
O ×1; neighbours 2 Ge at 1.75–1.81 Å, 2 Rb at 3.19 Å
O ×1; neighbours 2 Ge at 1.74–1.81 Å, 2 Rb at 3.07–3.20 Å
O ×1; neighbours 2 Ge at 1.74–1.80 Å, 2 Rb at 3.12 Å
O ×1; neighbours 2 Ge at 1.73–1.81 Å, 2 Rb at 3.16–3.18 Å
O ×1; neighbours 1 H at 0.97 Å, 3 Ge at 2.09–2.12 Å
O ×1; neighbours 3 Ge at 1.94–1.97 Å
O ×1; neighbours 3 Ge at 1.94–1.98 Å
O ×1; neighbours 3 Ge at 1.94–1.97 Å
Volume 452.3 Å³ per formula unit, formation energy -44.16 eV per formula unit


Crystal structures of Rb2TiGe3O9 (±2 kcal/mol)

a) P-3c1, 215.9 Å³ per formula unit, energy above the lowest 0.0 kcal/mol
   Rb: 11 O at 2.86–3.68 Å
   Ti: 6 O at 1.92–1.97 Å
   Ge: 4 O at 1.71–1.78 Å
   O: 1 to 2 Ge at 1.71–1.78 Å, 2 to 4 Rb at 2.86–3.68 Å, 0 to 1 Ti at 1.92–1.97 Å
b) P-3c1, 218.8 Å³ per formula unit, energy above the lowest 27.8 kcal/mol
   Rb: 9 O at 2.68–3.36 Å, 1 Ge at 3.12 Å
   Ti: 6 O at 1.94–1.98 Å
   Ge: 4 O at 1.71–1.79 Å, 0 to 2 Rb at 3.12 Å
   O: 1 to 2 Ge at 1.71–1.79 Å, 1 to 3 Rb at 2.68–3.36 Å, 0 to 1 Ti at 1.94–1.98 Å


Relaxed crystal structures (±1.2 kcal/mol per atom)

### Rb7NaGe8
Space group Pa-3 (No. 205), 64 atoms in the conventional cell
Cell: a = 13.056 Å
Rb ×24 at 0.8143 0.4584 0.7748; neighbours 6 Ge at 3.48–3.72 Å, 1 Na at 3.85 Å, 8 Rb at 3.85–5.08 Å
Rb ×4 at 0.0000 0.0000 0.0000; neighbours 6 Ge at 4.02 Å, 12 Rb at 4.36–5.08 Å
Na ×4 at 0.5000 0.0000 0.0000; neighbours 6 Ge at 2.96 Å, 6 Rb at 3.85 Å
Ge ×8 at 0.7023 0.7023 0.7023; neighbours 3 Ge at 2.54 Å, 6 Rb at 3.48–3.63 Å
Ge ×24 at 0.2068 0.9262 0.4432; neighbours 3 Ge at 2.54–2.63 Å, 1 Na at 2.96 Å, 5 Rb at 3.51–4.02 Å
Volume 556.4 Å³ per formula unit, formation energy -84 kcal/mol
Same arrangement of atoms: Rb7NaSi8

### RbNa2Ge17
Space group Fd-3m (No. 227), 160 atoms in the conventional cell, origin choice 2
Cell: a = 15.447 Å
Rb ×8 at 0.6250 0.6250 0.1250; neighbours 28 Ge at 4.13–4.21 Å
Na ×16 at 0.0000 0.7500 0.2500; neighbours 20 Ge at 3.34–3.53 Å
Ge ×96 at 0.1823 0.8795 0.5677; neighbours 4 Ge at 2.48–2.50 Å, 2 Na at 3.53 Å, 2 Rb at 4.13–4.21 Å
Ge ×32 at 0.9676 0.7824 0.4676; neighbours 4 Ge at 2.48 Å, 3 Na at 3.43 Å, 1 Rb at 4.21 Å
Ge ×8 at 0.8750 0.8750 0.3750; neighbours 4 Ge at 2.48 Å, 4 Na at 3.34 Å
Volume 460.8 Å³ per formula unit, formation energy -17 kcal/mol
Same arrangement of atoms: RbNa2Si17